Crystal structures (computed, ±0.03 eV/atom)

### Rb2NaInCl6
Space group Fm-3m (No. 225), 40 atoms in the conventional cell
Cell: a = 10.310 Å
Rb ×8 at 0.2500 0.7500 0.7500; neighbours 12 Cl at 3.65 Å
Na ×4 at 0.0000 0.5000 0.0000; neighbours 6 Cl at 2.67 Å
In ×4 at 0.5000 0.5000 0.0000; neighbours 6 Cl at 2.49 Å
Cl ×24 at 0.7588 0.0000 0.0000; neighbours 1 In at 2.49 Å, 1 Na at 2.67 Å, 4 Rb at 3.65 Å
Volume 274.0 Å³ per formula unit, formation energy -1.936 eV/atom

---

### InClO
Space group Pmmn (No. 59), 6 atoms in the conventional cell, origin choice 2
Cell: a = 3.513 Å, b = 4.057 Å, c = 8.030 Å
In ×2 at 0.7500 0.7500 0.1233; neighbours 4 O at 2.12–2.22 Å, 2 Cl at 2.50 Å
Cl ×2 at 0.7500 0.2500 0.6545; neighbours 2 In at 2.50 Å
O ×2 at 0.2500 0.7500 0.9540; neighbours 4 In at 2.12–2.22 Å
Volume 57.2 Å³ per formula unit, formation energy -1.687 eV/atom

---

### RbInCl3
Space group R-3 (No. 148), 30 atoms in the conventional cell
Cell: a = 7.852 Å, c = 17.367 Å
Rb ×6 at 0.3333 0.6667 0.9092; neighbours 9 Cl at 3.26–4.03 Å
In ×3 at 0.3333 0.6667 0.1667; neighbours 6 Cl at 3.05 Å
In ×3 at 0.3333 0.6667 0.6667; neighbours 6 Cl at 2.51 Å
Cl ×18 at 0.6185 0.7226 0.5839; neighbours 2 In at 2.51–3.05 Å, 3 Rb at 3.26–4.03 Å
Volume 154.6 Å³ per formula unit, formation energy -1.674 eV/atom

---

### Rb3InCl6
Space group Fm-3m (No. 225), 40 atoms in the conventional cell
Cell: a = 10.970 Å
Rb ×8 at 0.7500 0.2500 0.2500; neighbours 12 Cl at 3.89 Å
Rb ×4 at 0.0000 0.0000 0.5000; neighbours 6 Cl at 3.00 Å
In ×4 at 0.0000 0.5000 0.5000; neighbours 6 Cl at 2.49 Å
Cl ×24 at 0.7266 0.0000 0.5000; neighbours 1 In at 2.49 Å, 5 Rb at 3.00–3.89 Å
Volume 330.1 Å³ per formula unit, formation energy -1.904 eV/atom

Crystal structure (±3 kJ/mol per atom)

### Rb2YInCl6
Space group Fm-3m (No. 225), 40 atoms in the conventional cell
Cell: a = 11.168 Å
Rb ×8 at 0.2500 0.7500 0.2500; neighbours 12 Cl at 3.95 Å
Y ×4 at 0.5000 0.0000 0.5000; neighbours 6 Cl at 2.60 Å
In ×4 at 0.0000 0.0000 0.5000; neighbours 6 Cl at 2.98 Å
Cl ×24 at 0.2331 0.0000 0.0000; neighbours 1 Y at 2.60 Å, 1 In at 2.98 Å, 4 Rb at 3.95 Å
Volume 348.2 Å³ per formula unit, formation energy -2052 kJ/mol
Same arrangement of atoms: K2AgDyCl6, K2NaInI6, Cs2TlBiBr6, Ba2SmOsO6